Relaxed crystal structure (computed, from a machine-learned potential, ±0.05 eV per atom)

Dy2Fe15Co2C
Space group C2/m (No. 12), 40 atoms in the conventional cell
Cell: a = 9.631 Å, b = 8.542 Å, c = 6.397 Å, β = 99.43 °
Dy ×4 at 0.1613 0.5000 0.3449; neighbours 1 C at 2.48 Å, 18 Fe at 2.98–3.28 Å, 1 Co at 3.05 Å, 1 Dy at 3.95 Å
Fe ×4 at 0.8436 0.5000 0.1518; neighbours 1 C at 1.92 Å, 8 Fe at 2.46–2.67 Å, 1 Co at 2.65 Å, 3 Dy at 3.11–3.23 Å
Fe ×8 at 0.0957 0.2475 0.6552; neighbours 8 Fe at 2.45–2.61 Å, 1 Co at 2.65 Å, 3 Dy at 3.07–3.28 Å
Fe ×2 at 0.0000 0.0000 0.5000; neighbours 8 Fe at 2.43–2.45 Å, 2 Co at 2.60 Å, 2 Dy at 3.25 Å
Fe ×4 at 0.2500 0.7500 0.0000; neighbours 8 Fe at 2.42–2.46 Å, 2 Co at 2.62 Å, 2 Dy at 3.28 Å
Fe ×4 at 0.0000 0.2831 0.0000; neighbours 1 C at 1.85 Å, 8 Fe at 2.42–2.67 Å, 2 Co at 2.69 Å, 2 Dy at 3.10 Å
Fe ×8 at 0.3531 0.3539 0.7057; neighbours 9 Fe at 2.43–3.51 Å, 2 Co at 2.76 Å, 2 Dy at 2.98–3.04 Å
Co ×4 at 0.4058 0.5000 0.0954; neighbours 1 Co at 2.35 Å, 12 Fe at 2.60–2.76 Å, 1 Dy at 3.05 Å
C ×2 at 0.0000 0.5000 0.0000; neighbours 4 Fe at 1.85–1.92 Å, 2 Dy at 2.48 Å
Volume 259.6 Å³ per formula unit, formation energy -0.32 eV per formula unit